## Lowest-energy products of mixtures of solids, 0 K (calculated)

TiF4 + BeF2: no products of lower energy found
NaI + GeI2: no products of lower energy found